# Relaxed crystal structures (calculated, from a machine-learned potential, ±0.05 eV/atom)

Sc3Cd
Space group P6_3/mmc (No. 194), 8 atoms in the conventional cell
Cell: a = 6.390 Å, c = 5.152 Å
Sc ×6 at 0.1688 0.3377 0.2500; neighbours 8 Sc at 3.15–3.24 Å, 4 Cd at 3.15–3.19 Å
Cd ×2 at 0.3333 0.6667 0.7500; neighbours 12 Sc at 3.15–3.19 Å
Volume 91.1 Å³ per formula unit, formation energy -0.132 eV/atom

CdSc2Se4
Space group Fd-3m (No. 227), 56 atoms in the conventional cell, origin choice 2
Cell: a = 11.187 Å
Sc ×16 at 0.5000 0.2500 0.2500; neighbours 6 Se at 2.70 Å
Cd ×8 at 0.6250 0.6250 0.1250; neighbours 4 Se at 2.61 Å
Se ×32 at 0.7594 0.4906 0.9906; neighbours 1 Cd at 2.61 Å, 3 Sc at 2.70 Å
Volume 175.0 Å³ per formula unit, formation energy -1.629 eV/atom

Sc2TcCd
Space group Fm-3m (No. 225), 16 atoms in the conventional cell
Cell: a = 6.690 Å
Sc ×8 at 0.7500 0.2500 0.2500; neighbours 4 Cd at 2.90 Å, 4 Tc at 2.90 Å, 6 Sc at 3.34 Å
Cd ×4 at 0.5000 0.0000 0.0000; neighbours 8 Sc at 2.90 Å, 6 Tc at 3.34 Å
Tc ×4 at 0.5000 0.0000 0.5000; neighbours 8 Sc at 2.90 Å, 6 Cd at 3.34 Å
Volume 74.9 Å³ per formula unit, formation energy -0.207 eV/atom

Sc2CdTl
Space group Fm-3m (No. 225), 16 atoms in the conventional cell
Cell: a = 7.042 Å
Sc ×8 at 0.7500 0.7500 0.2500; neighbours 4 Tl at 3.05 Å, 4 Cd at 3.05 Å, 6 Sc at 3.52 Å
Tl ×4 at 0.0000 0.5000 0.0000; neighbours 8 Sc at 3.05 Å, 6 Cd at 3.52 Å
Cd ×4 at 0.0000 0.0000 0.0000; neighbours 8 Sc at 3.05 Å, 6 Tl at 3.52 Å
Volume 87.3 Å³ per formula unit, formation energy -0.367 eV/atom